Lowest-energy products of mixtures of solids, 0 K (calculated)

3 PdBr2 + 2 Tm ⟶ 3 Pd + 2 TmBr3
Formation energies (eV): PdBr2 -1.162; Tm 0.000; Pd 0.000; TmBr3 -8.069.
ΔE = 3×(0.000) + 2×(-8.069) − 3×(-1.162) − 2×(0.000) ≈ -12.65 ± 0.2 eV

HfS2 + Rh2S3: no products of lower energy found

GaBr3 + DyBr3: no products of lower energy found


PdBr2 + 2 Cu → Pd + 2 CuBr
Formation energies (kcal/mol): PdBr2 -26.8; Cu 0.0; Pd 0.0; CuBr -23.5.
ΔE = 1×(0.0) + 2×(-23.5) − 1×(-26.8) − 2×(0.0) ≈ -20 ± 2 kcal/mol

2 Tl2O + Ce → 4 Tl + CeO2
Formation energies (kcal/mol): Tl2O -39; Ce 0; Tl 0; CeO2 -264.
ΔE = 4×(0) + 1×(-264) − 2×(-39) − 1×(0) = -186 ± 3 kcal/mol

LuCl3 + Pt: no products of lower energy found